Relaxed crystal structures (calculated, machine-learned potential, ±0.05 eV per atom)

La2Zn5Sn
Space group Cmcm (No. 63), 32 atoms in the conventional cell
Cell: a = 4.538 Å, b = 16.657 Å, c = 9.092 Å
La ×4 at 0.0000 0.2929 0.7500; neighbours 13 Zn at 3.17–3.32 Å, 2 Sn at 3.38 Å, 4 La at 4.13–4.54 Å
La ×4 at 0.5000 0.0000 0.0000; neighbours 10 Zn at 3.23–3.64 Å, 4 Sn at 3.35 Å, 6 La at 4.13–4.55 Å
Zn ×8 at 0.5000 0.1850 0.8920; neighbours 6 Zn at 2.58–2.95 Å, 4 La at 3.17–3.28 Å
Zn ×8 at 0.5000 0.3444 0.9847; neighbours 4 Zn at 2.57–2.79 Å, 1 Sn at 2.69 Å, 5 La at 3.23–3.45 Å
Zn ×4 at 0.0000 0.1022 0.7500; neighbours 6 Zn at 2.57–2.95 Å, 1 Sn at 2.65 Å, 5 La at 3.18–3.64 Å
Sn ×4 at 0.5000 0.4430 0.7500; neighbours 3 Zn at 2.65–2.69 Å, 6 La at 3.35–3.38 Å
Volume 171.8 Å³ per formula unit, formation energy −4.09 eV per formula unit

---

DyNbO4
Space group C2/c (No. 15), 24 atoms in the conventional cell
Cell: a = 6.993 Å, b = 10.939 Å, c = 5.055 Å, β = 130.93 °
Dy ×4 at 0.0000 0.6293 0.7500; neighbours 8 O at 2.30–2.42 Å
Nb ×4 at 0.5000 0.6036 0.7500; neighbours 6 O at 1.85–2.37 Å
O ×8 at 0.2556 0.4685 0.7908; neighbours 2 Nb at 1.93–2.37 Å, 2 Dy at 2.33–2.42 Å
O ×8 at 0.3436 0.2901 0.3410; neighbours 1 Nb at 1.85 Å, 2 Dy at 2.30–2.37 Å
Volume 73.0 Å³ per formula unit, formation energy −20.68 eV per formula unit

---

MgH2
Space group Pnma (No. 62), 12 atoms in the conventional cell
Cell: a = 5.226 Å, b = 3.107 Å, c = 5.940 Å
Mg ×4 at 0.7479 0.7500 0.8985; neighbours 9 H at 1.96–2.40 Å
H ×4 at 0.4795 0.7500 0.3348; neighbours 5 Mg at 1.99–2.40 Å
H ×4 at 0.6387 0.2500 0.0761; neighbours 4 Mg at 1.96–2.03 Å
Volume 24.1 Å³ per formula unit, formation energy −0.50 eV per formula unit

---

SrCrF6
Space group C2/m (No. 12), 16 atoms in the conventional cell
Cell: a = 6.171 Å, b = 7.146 Å, c = 4.572 Å, β = 103.14 °
Sr ×2 at 0.5000 0.0000 0.0000; neighbours 12 F at 2.60–2.74 Å
Cr ×2 at 0.5000 0.5000 0.5000; neighbours 6 F at 1.79–1.85 Å
F ×8 at 0.3989 0.3253 0.2202; neighbours 1 Cr at 1.79 Å, 2 Sr at 2.66–2.74 Å
F ×4 at 0.2810 0.0000 0.4233; neighbours 1 Cr at 1.85 Å, 2 Sr at 2.60–2.68 Å
Volume 98.2 Å³ per formula unit, formation energy −25.68 eV per formula unit

---

K2MgFe2O4
Space group C2/m (No. 12), 18 atoms in the conventional cell
Cell: a = 15.948 Å, b = 3.178 Å, c = 5.430 Å, β = 106.55 °
K ×4 at 0.2015 0.0000 0.1897; neighbours 4 O at 2.52–2.79 Å
Mg ×2 at 0.0000 0.5000 0.0000; neighbours 6 O at 2.10–2.46 Å
Fe ×4 at 0.0899 0.0000 0.6078; neighbours 4 O at 1.86–2.57 Å
O ×4 at 0.0506 0.0000 0.2510; neighbours 2 Fe at 1.86–2.57 Å, 2 Mg at 2.10 Å, 1 K at 2.52 Å
O ×4 at 0.3758 0.0000 0.1850; neighbours 2 Fe at 1.93 Å, 1 Mg at 2.46 Å, 3 K at 2.60–2.79 Å
Volume 131.9 Å³ per formula unit, formation energy −15.12 eV per formula unit

---

NdH12N3O15
Space group P-1 (No. 2), 62 atoms in the conventional cell
Cell: a = 6.658 Å, b = 9.093 Å, c = 11.622 Å, α = 68.45 °, β = 88.24 °, γ = 69.88 °
Nd ×2 at 0.3071 0.5975 0.2250; neighbours 10 O at 2.41–2.70 Å
H ×2 at 0.1089 0.6390 0.9740; neighbours 1 O at 0.98 Å
H ×2 at 0.3034 0.4684 0.0106; neighbours 1 O at 0.97 Å
H ×2 at 0.0906 0.6426 0.4527; neighbours 1 O at 0.98 Å
H ×2 at 0.2848 0.4720 0.5141; neighbours 1 O at 0.97 Å
H ×2 at 0.8669 0.8914 0.1130; neighbours 1 O at 0.97 Å
H ×2 at 0.8083 0.7425 0.2071; neighbours 1 O at 0.97 Å
H ×2 at 0.1109 0.3408 0.2274; neighbours 1 O at 0.98 Å
H ×2 at 0.1228 0.3250 0.3670; neighbours 1 O at 0.98 Å
H ×2 at 0.0513 0.1307 0.2024; neighbours 1 O at 0.97 Å
H ×2 at 0.2249 0.1723 0.1195; neighbours 1 O at 0.97 Å
H ×2 at 0.2567 0.1614 0.5657; neighbours 1 O at 0.97 Å
H ×2 at 0.0845 0.1042 0.5297; neighbours 1 O at 0.96 Å
N ×2 at 0.4242 0.8290 0.3219; neighbours 3 O at 1.22–1.28 Å
N ×2 at 0.4334 0.8349 0.9946; neighbours 3 O at 1.23–1.27 Å
N ×2 at 0.6809 0.2726 0.3167; neighbours 3 O at 1.23–1.26 Å
O ×2 at 0.2200 0.5531 0.0419; neighbours 2 H at 0.97–0.98 Å, 1 Nd at 2.43 Å
O ×2 at 0.2034 0.5529 0.4352; neighbours 2 H at 0.97 Å, 1 Nd at 2.44 Å
O ×2 at 0.9270 0.7751 0.1717; neighbours 2 H at 0.97 Å, 1 Nd at 2.44 Å
O ×2 at 0.1214 0.3999 0.2810; neighbours 2 H at 0.98 Å, 1 Nd at 2.41 Å
O ×2 at 0.0843 0.2238 0.1426; neighbours 2 H at 0.97 Å
O ×2 at 0.1164 0.2039 0.5189; neighbours 2 H at 0.96 Å
O ×2 at 0.5687 0.6923 0.3220; neighbours 1 N at 1.28 Å, 1 Nd at 2.63 Å
O ×2 at 0.2392 0.8645 0.2737; neighbours 1 N at 1.25 Å, 1 Nd at 2.58 Å
O ×2 at 0.4662 0.9191 0.3660; neighbours 1 N at 1.22 Å
O ×2 at 0.5617 0.6907 0.0654; neighbours 1 N at 1.27 Å, 1 Nd at 2.58 Å
O ×2 at 0.2435 0.8821 0.0208; neighbours 1 N at 1.26 Å, 1 Nd at 2.70 Å
O ×2 at 0.4936 0.9257 0.9042; neighbours 1 N at 1.23 Å
O ×2 at 0.6018 0.3443 0.2039; neighbours 1 N at 1.26 Å, 1 Nd at 2.55 Å
O ×2 at 0.5906 0.3439 0.3893; neighbours 1 N at 1.26 Å, 1 Nd at 2.55 Å
O ×2 at 0.8391 0.1416 0.3530; neighbours 1 N at 1.23 Å
Volume 305.4 Å³ per formula unit, formation energy −33.77 eV per formula unit

---

LiSr3
Space group P6_3/m (No. 176), 8 atoms in the conventional cell
Cell: a = 8.333 Å, c = 6.258 Å
Sr ×6 at 0.3504 0.2579 0.7500; neighbours 3 Li at 3.48–3.93 Å, 10 Sr at 4.08–4.71 Å
Li ×2 at 0.6667 0.3333 0.2500; neighbours 9 Sr at 3.48–3.93 Å
Volume 188.1 Å³ per formula unit, formation energy 0.22 eV per formula unit

---

La3GdCl4O4
Space group Pmm2 (No. 25), 12 atoms in the conventional cell
Cell: a = 4.053 Å, b = 8.100 Å, c = 6.812 Å
La ×1 at 0.5000 0.0000 0.8189; neighbours 4 O at 2.37–2.40 Å, 6 Cl at 3.07–3.74 Å
La ×2 at 0.0000 0.2519 0.1773; neighbours 4 O at 2.37 Å, 6 Cl at 3.09–3.72 Å
Gd ×1 at 0.5000 0.5000 0.8339; neighbours 4 O at 2.26–2.30 Å, 6 Cl at 3.11–3.70 Å
Cl ×1 at 0.5000 0.5000 0.3770; neighbours 2 Gd at 3.11–3.70 Å, 4 La at 3.16 Å
Cl ×1 at 0.5000 0.0000 0.3685; neighbours 6 La at 3.07–3.74 Å
Cl ×2 at 0.0000 0.2547 0.6312; neighbours 4 La at 3.09–3.72 Å, 2 Gd at 3.16 Å
O ×1 at 0.0000 0.5000 0.9926; neighbours 2 Gd at 2.30 Å, 2 La at 2.37 Å
O ×1 at 0.0000 0.0000 0.9992; neighbours 4 La at 2.37 Å
O ×2 at 0.5000 0.2561 0.9963; neighbours 1 Gd at 2.26 Å, 3 La at 2.37–2.40 Å
Volume 223.6 Å³ per formula unit, formation energy −41.96 eV per formula unit

---

### EuPdAs
Space group P6_3/mmc (No. 194), 6 atoms in the conventional cell
Cell: a = 4.262 Å, c = 8.408 Å
Eu ×2 at 0.0000 0.0000 0.5000; neighbours 6 As at 3.24 Å, 6 Pd at 3.24 Å, 8 Eu at 4.20–4.26 Å
As ×2 at 0.3333 0.6667 0.2500; neighbours 3 Pd at 2.46 Å, 6 Eu at 3.24 Å
Pd ×2 at 0.3333 0.6667 0.7500; neighbours 3 As at 2.46 Å, 6 Eu at 3.24 Å
Volume 66.1 Å³ per formula unit, formation energy -3.25 eV per formula unit

---

### Na2AsO8
Space group P2_12_12 (No. 18), 44 atoms in the conventional cell
Cell: a = 7.139 Å, b = 13.421 Å, c = 6.461 Å
Na ×4 at 0.3313 0.1975 0.2479; neighbours 5 O at 2.21–2.79 Å
Na ×4 at 0.1509 0.4121 0.0598; neighbours 6 O at 2.29–2.53 Å
As ×4 at 0.6988 0.3478 0.1859; neighbours 4 O at 1.64–1.85 Å
O ×4 at 0.8277 0.4181 0.0278; neighbours 1 As at 1.67 Å, 3 Na at 2.29–2.36 Å
O ×4 at 0.8955 0.5575 0.4435; neighbours 1 O at 1.26 Å, 1 Na at 2.53 Å
O ×4 at 0.7831 0.3334 0.4197; neighbours 1 As at 1.64 Å, 1 Na at 2.21 Å
O ×4 at 0.3676 0.4250 0.7645; neighbours 1 O at 1.20 Å, 1 Na at 2.46 Å
O ×4 at 0.1139 0.2523 0.9342; neighbours 1 As at 1.67 Å, 3 Na at 2.31–2.66 Å
O ×4 at 0.4633 0.3636 0.6795; neighbours 1 O at 1.20 Å, 1 Na at 2.79 Å
O ×4 at 0.4729 0.4142 0.2115; neighbours 1 O at 1.44 Å, 1 As at 1.85 Å, 1 Na at 2.50 Å
O ×2 at 0.0000 0.5000 0.5442; neighbours 2 O at 1.26 Å
O ×2 at 0.5000 0.5000 0.3422; neighbours 2 O at 1.44 Å
Volume 154.8 Å³ per formula unit, formation energy -10.49 eV per formula unit

---

### Ag4MgTi2Si2O10
Space group P1 (No. 1), 19 atoms in the conventional cell
Cell: a = 6.183 Å, b = 6.552 Å, c = 6.719 Å, α = 76.20 °, β = 82.70 °, γ = 89.09 °
Mg ×1 at 0.1719 0.2265 0.2363; neighbours 4 O at 1.98–2.14 Å
Ti ×1 at 0.4990 0.9450 0.0638; neighbours 5 O at 1.70–2.06 Å
Ti ×1 at 0.0167 0.5383 0.9181; neighbours 5 O at 1.70–2.03 Å
Si ×1 at 0.5100 0.4941 0.9434; neighbours 4 O at 1.63–1.65 Å
Si ×1 at 0.9868 0.9681 0.0573; neighbours 4 O at 1.62–1.65 Å
Ag ×1 at 0.8906 0.3586 0.5563; neighbours 2 O at 2.29–2.52 Å, 1 Ag at 2.71 Å
Ag ×1 at 0.3394 0.5155 0.4472; neighbours 2 O at 2.31–2.40 Å
Ag ×1 at 0.2348 0.1022 0.6329; neighbours 3 O at 2.29–2.74 Å, 1 Ag at 2.71 Å
Ag ×1 at 0.8084 0.9481 0.5455; neighbours 3 O at 2.34–2.59 Å
O ×1 at 0.4681 0.2540 0.0806; neighbours 1 Si at 1.63 Å, 1 Mg at 1.98 Å, 1 Ti at 2.06 Å
O ×1 at 0.4976 0.6410 0.1094; neighbours 1 Si at 1.63 Å, 1 Ti at 1.94 Å, 1 Ag at 2.31 Å
O ×1 at 1.0000 0.8440 0.8749; neighbours 1 Si at 1.62 Å, 1 Ti at 1.96 Å, 2 Ag at 2.40–2.59 Å
O ×1 at 0.0189 0.2206 0.9690; neighbours 1 Si at 1.63 Å, 1 Ti at 2.03 Å, 1 Mg at 2.14 Å, 1 Ag at 2.74 Å
O ×1 at 0.3150 0.5550 0.7949; neighbours 1 Si at 1.65 Å, 1 Ti at 1.92 Å, 1 Ag at 2.40 Å
O ×1 at 0.7444 0.5348 0.7962; neighbours 1 Si at 1.63 Å, 1 Ti at 1.97 Å, 1 Ag at 2.29 Å
O ×1 at 0.7552 0.9237 0.2061; neighbours 1 Si at 1.63 Å, 1 Ti at 1.94 Å, 1 Ag at 2.39 Å
O ×1 at 0.1936 0.9225 0.1952; neighbours 1 Si at 1.65 Å, 1 Ti at 1.97 Å, 1 Mg at 2.08 Å
O ×1 at 0.5340 0.0042 0.8005; neighbours 1 Ti at 1.70 Å, 2 Ag at 2.29–2.34 Å
O ×1 at 0.0158 0.5038 0.1772; neighbours 1 Ti at 1.70 Å, 1 Mg at 2.02 Å, 1 Ag at 2.52 Å
Volume 262.2 Å³ per formula unit, formation energy -40.78 eV per formula unit

---

### GdDyC4
Space group Cmmm (No. 65), 12 atoms in the conventional cell
Cell: a = 5.193 Å, b = 6.207 Å, c = 5.191 Å
Gd ×2 at 0.0000 0.5000 0.0000; neighbours 10 C at 2.46–2.68 Å, 8 Dy at 3.67–4.05 Å, 4 Gd at 4.05 Å
Dy ×2 at 0.5000 0.5000 0.5000; neighbours 10 C at 2.45–2.68 Å, 8 Gd at 3.67–4.05 Å, 4 Dy at 4.05 Å
C ×4 at 0.5000 0.6041 0.0000; neighbours 1 C at 1.29 Å, 3 Gd at 2.46–2.68 Å, 2 Dy at 2.67 Å
C ×4 at 0.5000 0.1045 0.5000; neighbours 1 C at 1.30 Å, 3 Dy at 2.45–2.68 Å, 2 Gd at 2.68 Å
Volume 83.7 Å³ per formula unit, formation energy -1.98 eV per formula unit

---

### LaWN3
Space group P2_1/m (No. 11), 10 atoms in the conventional cell
Cell: a = 5.810 Å, b = 3.887 Å, c = 7.891 Å, β = 109.06 °
La ×2 at 0.2428 0.2500 0.1909; neighbours 6 N at 2.44–2.59 Å
W ×2 at 0.1459 0.2500 0.6671; neighbours 5 N at 1.79–2.08 Å
N ×2 at 0.0454 0.2500 0.8665; neighbours 1 W at 1.85 Å, 3 La at 2.44–2.51 Å
N ×2 at 0.9684 0.2500 0.3912; neighbours 3 W at 2.06–2.08 Å, 1 La at 2.59 Å
N ×2 at 0.4715 0.2500 0.7305; neighbours 1 W at 1.79 Å, 2 La at 2.50 Å
Volume 84.2 Å³ per formula unit, formation energy -4.59 eV per formula unit

---

### PBr5
Space group Pbcm (No. 57), 24 atoms in the conventional cell
Cell: a = 5.594 Å, b = 16.975 Å, c = 8.052 Å
P ×4 at 0.5344 0.6355 0.2500; neighbours 4 Br at 2.14–2.16 Å
Br ×4 at 0.6570 0.2462 0.2500; neighbours 1 P at 2.16 Å
Br ×8 at 0.2397 0.1276 0.4661; neighbours 1 P at 2.15 Å
Br ×4 at 0.8831 0.4095 0.2500
Br ×4 at 0.2839 0.5400 0.2500; neighbours 1 P at 2.14 Å
Volume 191.1 Å³ per formula unit, formation energy -1.98 eV per formula unit